## Polymorphs of NaFeAs (computed, machine-learned potential, ±1.9 kJ/mol)

A) P-3m1, 64.4 Å³ per formula unit, relative energy 60.5 kJ/mol; a = 3.957 Å, c = 19.001 Å
   Na (0.667, 0.333, 0.853): 3 As at 2.92 Å, 3 Fe at 3.62 Å, 9 Na at 3.96–3.98 Å
   Na (0.000, 0.000, 0.319): 3 As at 2.95 Å, 4 Fe at 3.44 Å, 9 Na at 3.96–3.98 Å
   Fe (0.000, 0.000, 0.000): 6 As at 2.49 Å, 6 Na at 3.62 Å
   Fe (0.000, 0.000, 0.500): 6 Fe at 2.44 Å, 6 As at 2.78 Å, 2 Na at 3.44 Å
   Fe (0.667, 0.333, 0.455): 4 As at 2.39–2.44 Å, 6 Fe at 2.44–2.86 Å, 3 Na at 3.44 Å
   As (0.667, 0.333, 0.583): 7 Fe at 2.39–2.78 Å, 3 Na at 2.95 Å
   As (0.667, 0.333, 0.052): 3 Fe at 2.49 Å, 3 Na at 2.92 Å
B) P4/nmm, 54.1 Å³ per formula unit, relative energy 0.0 kJ/mol; a = 3.908 Å, c = 7.081 Å; origin choice 2
   Na (0.750, 0.750, 0.355): 5 As at 2.95–3.10 Å, 4 Fe at 3.18 Å, 8 Na at 3.44–3.91 Å
   Fe (0.750, 0.250, 0.000): 4 As at 2.44 Å, 4 Fe at 2.76 Å, 4 Na at 3.18 Å
   As (0.250, 0.250, 0.207): 4 Fe at 2.44 Å, 5 Na at 2.95–3.10 Å


## Polymorphs of FeAsO6 (±1.2 kcal/mol)

a) P-3c1, 96.3 Å³ per formula unit, relative energy 88.3 kcal/mol; a = 8.390 Å, c = 9.477 Å
   Fe: 6 O at 1.75–1.91 Å
   As: 4 O at 1.68–1.72 Å
   O: 1 Fe at 1.75–1.91 Å, 0 to 1 As at 1.68–1.72 Å

b) P1, 121.6 Å³ per formula unit, relative energy 0.0 kcal/mol; a = 9.041 Å, b = 9.507 Å, c = 11.317 Å, α = 90.2 °, β = 90.0 °, γ = 90.6 °
   Fe: 4 O at 1.85 Å
   As: 4 O at 1.67 Å
   O: 0 to 1 As at 1.67 Å, 0 to 1 Fe at 1.85 Å, 0 to 1 O at 1.20 Å


## Polymorphs of MgFe4As2O11 (±7 meV/atom)

A) P1, 204.1 Å³ per formula unit, relative energy 1 meV/atom; a = 5.198 Å, b = 6.433 Å, c = 6.861 Å, α = 109.1 °, β = 103.7 °, γ = 98.6 °
   Mg: 5 O at 1.93–2.24 Å
   Fe: 5 to 6 O at 1.83–2.45 Å
   As: 4 O at 1.67–1.70 Å
   O: 1 to 4 Fe at 1.83–2.45 Å, 0 to 1 Mg at 1.93–2.24 Å, 0 to 1 As at 1.67–1.70 Å
B) P1, 214.3 Å³ per formula unit, relative energy 0 meV/atom; a = 5.266 Å, b = 6.346 Å, c = 7.235 Å, α = 67.4 °, β = 73.7 °, γ = 84.5 °
   Mg: 5 O at 1.91–2.20 Å
   Fe: 5 to 6 O at 1.84–2.30 Å
   As: 4 O at 1.66–1.71 Å
   O: 1 to 4 Fe at 1.84–2.30 Å, 0 to 1 Mg at 1.91–2.20 Å, 0 to 1 As at 1.66–1.71 Å
C) P1, 205.6 Å³ per formula unit, relative energy 11 meV/atom; a = 5.440 Å, b = 6.426 Å, c = 6.572 Å, α = 109.6 °, β = 104.4 °, γ = 95.2 °
   Mg: 6 O at 1.90–2.49 Å
   Fe: 5 to 6 O at 1.85–2.21 Å
   As: 4 O at 1.65–1.72 Å
   O: 1 to 4 Fe at 1.85–2.21 Å, 0 to 1 Mg at 1.90–2.49 Å, 0 to 1 As at 1.65–1.72 Å


## Polymorphs of LiFeAs

a) P-3m1, 41.3 Å³ per formula unit, relative energy 176 meV/atom
   Li: 5 As at 2.39–2.68 Å, 3 Li at 2.70 Å, 3 Fe at 2.83 Å
   Li: 6 As at 2.69–2.98 Å, 3 Li at 2.70 Å, 5 Fe at 2.88–3.07 Å
   Fe: 6 As at 2.58 Å, 8 Li at 2.83–2.94 Å
   Fe: 4 As at 2.43 Å, 6 Fe at 2.50–2.93 Å, 3 Li at 3.07 Å
   Fe: 6 Fe at 2.50 Å, 6 As at 2.80 Å, 2 Li at 2.88 Å
   As: 7 Fe at 2.43–2.80 Å, 4 Li at 2.68 Å
   As: 7 Li at 2.39–2.98 Å, 3 Fe at 2.58 Å

b) P4/nmm, 44.3 Å³ per formula unit, relative energy 0 meV/atom
   Li: 5 As at 2.64–2.72 Å, 4 Fe at 2.88 Å
   Fe: 4 As at 2.42 Å, 4 Fe at 2.64 Å, 4 Li at 2.88 Å
   As: 4 Fe at 2.42 Å, 5 Li at 2.64–2.72 Å

c) I4mm, 36.4 Å³ per formula unit, relative energy 324 meV/atom
   Li: 5 Fe at 2.52–2.56 Å, 5 As at 2.53–2.56 Å, 4 Li at 3.06 Å
   Fe: 5 As at 2.45–2.73 Å, 5 Li at 2.52–2.56 Å, 4 Fe at 3.06 Å
   As: 5 Fe at 2.45–2.73 Å, 5 Li at 2.53–2.56 Å